## Lowest-energy products of mixtures of solids, 0 K (computed, from a machine-learned potential)

3 Hg2Cl2 + 2 Er → 6 Hg + 2 ErCl3   -11.92 ± 0.3 eV
Ga2Te3 + OsTe2: no products of lower energy found
HgCl2 + Eu → Hg + EuCl2   -6.17 ± 0.08 eV
ErCl3 + Y → Er + YCl3   -0.50 ± 0.1 eV
SiF4 + Sn: no products of lower energy found
HoI3 + Ac → Ho + AcI3   -0.62 ± 0.1 eV

---

2 CdI2 + Th → 2 Cd + ThI4   -62 ± 3 kcal/mol
Ce2Te3 + Cr: no products of lower energy found
PF5 + NiF2: no products of lower energy found
NaCl + Ta: no products of lower energy found
TiBr4 + Tc: no products of lower energy found
MoCl6 + GaCl3: no products of lower energy found
Al2Se3 + 2 Tb → 2 Al + Tb2Se3   -128 ± 6 kcal/mol
Er2Se3 + La2Se3: no products of lower energy found

---

BaTe + Tb: no products of lower energy found

Sb2Se3 + 6 Li ⟶ 2 Sb + 3 Li2Se
Formation energies (kcal/mol): Sb2Se3 -32.07; Li 0.00; Sb 0.00; Li2Se -100.55.
ΔE = 2×(0.00) + 3×(-100.55) − 1×(-32.07) − 6×(0.00) ≈ -270 ± 10 kcal/mol

Fe2O3 + TcO2: no products of lower energy found

---

Tm2Te3 + 6 Na = 2 Tm + 3 Na2Te
Formation energies (kJ/mol): Tm2Te3 −782.3; Na 0.0; Tm 0.0; Na2Te −321.5.
ΔE = 2×(0.0) + 3×(−321.5) − 1×(−782.3) − 6×(0.0) ≈ −182 ± 40 kJ/mol

4 CsF + 3 ZnF2 = Cs4Zn3F10
Formation energies (kJ/mol): CsF −555; ZnF2 −773; Cs4Zn3F10 −4699.
ΔE = 1×(−4699) − 4×(−555) − 3×(−773) = −160 ± 12 kJ/mol

RuCl3 + 3 Cs = Ru + 3 CsCl
Formation energies (kJ/mol): RuCl3 −257; Cs 0; Ru 0; CsCl −444.
ΔE = 1×(0) + 3×(−444) − 1×(−257) − 3×(0) = −1075 ± 13 kJ/mol